## Relaxed crystal structure (computed, ±0.03 eV/atom)

### CaMo2O4
Space group Cm (No. 8), 28 atoms in the conventional cell
Cell: a = 10.612 Å, b = 6.152 Å, c = 6.198 Å, β = 125.40 °
Ca ×2; neighbours 7 O at 2.12–2.71 Å
Ca ×2; neighbours 4 O at 2.05–2.14 Å
Mo ×4; neighbours 6 O at 2.09–2.17 Å, 3 Mo at 2.67–2.82 Å
Mo ×2; neighbours 6 O at 2.09–2.16 Å, 3 Mo at 2.67–2.83 Å
Mo ×2; neighbours 6 O at 2.09–2.16 Å, 3 Mo at 2.82–2.83 Å
O ×2; neighbours 3 Mo at 2.10–2.13 Å, 2 Ca at 2.14–2.63 Å
O ×4; neighbours 3 Mo at 2.09–2.13 Å, 2 Ca at 2.14–2.71 Å
O ×2; neighbours 3 Mo at 2.09–2.15 Å, 1 Ca at 2.13 Å
O ×2; neighbours 3 Mo at 2.09 Å, 1 Ca at 2.53 Å
O ×4; neighbours 3 Mo at 2.10–2.16 Å, 1 Ca at 2.12 Å
O ×2; neighbours 1 Ca at 2.05 Å, 3 Mo at 2.16 Å
Volume 82.4 Å³ per formula unit, formation energy -2.147 eV/atom